## Relaxed crystal structure (calculated, ±0.05 eV per atom)

### Zr3Bi
Space group I-4 (No. 82), 32 atoms in the conventional cell
Cell: a = 11.419 Å, c = 5.768 Å
Zr ×8 at 0.2152 0.3138 0.4833; neighbours 3 Bi at 2.93–3.11 Å, 11 Zr at 3.07–4.17 Å
Zr ×8 at 0.5235 0.6445 0.7779; neighbours 4 Bi at 2.97–2.99 Å, 11 Zr at 3.15–4.17 Å
Zr ×8 at 0.8945 0.5805 0.0456; neighbours 2 Bi at 2.95–3.10 Å, 12 Zr at 3.03–4.03 Å
Bi ×8 at 0.4665 0.2888 0.2792; neighbours 9 Zr at 2.93–3.11 Å
Volume 94.0 Å³ per formula unit, formation energy -1.46 eV per formula unit